Relaxed crystal structure (computed, machine-learned potential, ±0.04 eV/atom)

USeO5
Space group P2_1/m (No. 11), 14 atoms in the conventional cell
Cell: a = 4.235 Å, b = 9.290 Å, c = 5.434 Å, β = 95.62 °
U ×2 at 0.0000 0.5000 0.5000
Se ×2 at 0.3810 0.7500 0.1895
O ×4 at 0.9684 0.4078 0.2132
O ×2 at 0.9921 0.2500 0.7164
O ×4 at 0.5064 0.1063 0.6280
Volume 106.4 Å³ per formula unit, formation energy -2.274 eV/atom